# Crystal structures (calculated, ±0.7 kcal/mol per atom)

MgC2O6
Space group P2_1/c (No. 14), 36 atoms in the conventional cell
Cell: a = 7.715 Å, b = 7.984 Å, c = 8.019 Å, β = 94.73 °
Mg ×2 at 0.0000 0.5000 0.0000; neighbours 6 O at 2.01–2.13 Å
Mg ×2 at 0.5000 0.0000 0.0000; neighbours 6 O at 2.04–2.13 Å
C ×4 at 0.1677 0.6711 0.3485; neighbours 3 O at 1.23–1.28 Å
C ×4 at 0.2966 0.2354 0.4456; neighbours 3 O at 1.22–1.30 Å
O ×4 at 0.1039 0.5578 0.2479; neighbours 1 C at 1.28 Å, 1 Mg at 2.13 Å
O ×4 at 0.0751 0.7737 0.4141; neighbours 1 C at 1.23 Å, 1 Mg at 2.03 Å
O ×4 at 0.4121 0.2938 0.3528; neighbours 1 C at 1.29 Å, 1 Mg at 2.10 Å
O ×4 at 0.2243 0.0993 0.4351; neighbours 1 C at 1.22 Å, 1 Mg at 2.01 Å
O ×4 at 0.2773 0.1427 0.0493; neighbours 1 C at 1.30 Å, 1 Mg at 2.13 Å
O ×4 at 0.3326 0.6615 0.3713; neighbours 1 C at 1.27 Å, 1 Mg at 2.04 Å
Volume 123.1 Å³ per formula unit, formation energy -290 kcal/mol

---

Mg9Pb8Si10C3O48
Space group C2 (No. 5), 156 atoms in the conventional cell
Cell: a = 16.149 Å, b = 9.511 Å, c = 14.016 Å, β = 97.66 °
Mg ×2 at 0.0000 0.2006 0.0000; neighbours 6 O at 2.10–2.20 Å
Mg ×4 at 0.1913 0.6794 0.0026; neighbours 6 O at 1.99–2.19 Å
Mg ×2 at 0.0000 0.5537 0.0000; neighbours 6 O at 2.11–2.26 Å
Mg ×4 at 0.6620 0.4935 0.0085; neighbours 6 O at 1.98–2.28 Å
Mg ×4 at 0.1604 0.3795 0.9981; neighbours 6 O at 1.98–2.07 Å
Mg ×2 at 0.0000 0.8802 0.0000; neighbours 6 O at 1.94–1.99 Å
Si ×4 at 0.1407 0.5107 0.2023; neighbours 4 O at 1.59–1.64 Å
Si ×4 at 0.9694 0.3688 0.1929; neighbours 4 O at 1.61–1.63 Å
Si ×4 at 0.3010 0.3618 0.1857; neighbours 4 O at 1.61 Å
Si ×4 at 0.8099 0.5413 0.2009; neighbours 4 O at 1.59–1.64 Å
Si ×4 at 0.9610 0.0412 0.1968; neighbours 4 O at 1.60–1.64 Å
Pb ×4 at 0.0467 0.7301 0.3423; neighbours 5 O at 2.26–2.69 Å
Pb ×4 at 0.7756 0.2670 0.3511; neighbours 5 O at 2.28–2.56 Å
Pb ×4 at 0.3299 0.3653 0.4435; neighbours 6 O at 2.18–2.79 Å
Pb ×4 at 0.6410 0.5894 0.3483; neighbours 5 O at 2.27–2.83 Å
C ×2 at 0.0000 0.9902 0.5000; neighbours 3 O at 1.28–1.31 Å
C ×4 at 0.1801 0.5240 0.4826; neighbours 3 O at 1.27–1.32 Å
O ×4 at 0.9271 0.7295 0.0416; neighbours 1 O at 1.57 Å, 3 Mg at 1.99–2.17 Å
O ×4 at 0.2795 0.3638 0.0703; neighbours 1 Si at 1.61 Å, 3 Mg at 1.98–2.11 Å
O ×4 at 0.8194 0.1841 0.0452; neighbours 1 O at 1.56 Å, 3 Mg at 2.00–2.08 Å
O ×4 at 0.8649 0.1883 0.9536; neighbours 1 O at 1.56 Å, 3 Mg at 1.99–2.20 Å
O ×4 at 0.8966 0.4565 0.2342; neighbours 2 Si at 1.61–1.63 Å
O ×4 at 0.0585 0.4349 0.2357; neighbours 2 Si at 1.61–1.63 Å
O ×4 at 0.1278 0.5276 0.0854; neighbours 1 Si at 1.63 Å, 3 Mg at 1.98–2.26 Å
O ×4 at 0.9649 0.2074 0.2265; neighbours 2 Si at 1.61–1.63 Å
O ×4 at 0.9591 0.3811 0.0762; neighbours 1 Si at 1.63 Å, 3 Mg at 2.07–2.17 Å
O ×4 at 0.4644 0.5316 0.0816; neighbours 1 Si at 1.63 Å, 3 Mg at 1.97–2.28 Å
O ×4 at 0.1099 0.8107 0.0517; neighbours 1 O at 1.57 Å, 3 Mg at 1.94–2.06 Å
O ×4 at 0.7853 0.5183 0.0845; neighbours 1 Si at 1.64 Å, 3 Mg at 2.03–2.14 Å
O ×4 at 0.8316 0.7071 0.2220; neighbours 2 Si at 1.61–1.63 Å
O ×4 at 0.6586 0.3632 0.3995; neighbours 4 Pb at 2.18–2.28 Å
O ×4 at 0.2184 0.4021 0.2335; neighbours 2 Si at 1.62–1.64 Å
O ×4 at 0.7399 0.4861 0.2611; neighbours 1 Si at 1.59 Å, 2 Pb at 2.35–2.46 Å
O ×4 at 0.3722 0.4767 0.2211; neighbours 2 Si at 1.62–1.64 Å
O ×4 at 0.0360 0.9631 0.2615; neighbours 1 Si at 1.60 Å, 2 Pb at 2.29–2.48 Å
O ×4 at 0.1560 0.6545 0.2605; neighbours 1 Si at 1.59 Å, 2 Pb at 2.34–2.42 Å
O ×2 at 0.0000 0.3535 0.5000
O ×2 at 0.0000 0.8526 0.5000; neighbours 1 C at 1.31 Å, 4 Pb at 2.69–2.76 Å
O ×4 at 0.1165 0.6009 0.4865; neighbours 1 C at 1.27 Å, 2 Pb at 2.50–2.79 Å
O ×4 at 0.8209 0.3896 0.5123; neighbours 1 C at 1.28 Å, 2 Pb at 2.56–2.60 Å
O ×4 at 0.5701 0.5547 0.5116; neighbours 1 C at 1.28 Å, 2 Pb at 2.44–2.71 Å
O ×4 at 0.2529 0.5830 0.4741; neighbours 1 C at 1.32 Å, 3 Pb at 2.48–2.83 Å
Volume 1066.7 Å³ per formula unit, formation energy -4146 kcal/mol

---

RbMg14CO16
Space group P1 (No. 1), 32 atoms in the conventional cell
Cell: a = 4.146 Å, b = 8.012 Å, c = 11.421 Å, α = 90.68 °, β = 92.54 °, γ = 90.00 °
Rb ×1 at 0.9411 0.9925 0.9349; neighbours 5 O at 2.68–3.25 Å
Mg ×1 at 0.0116 0.0017 0.4697; neighbours 6 O at 1.99–2.37 Å
Mg ×1 at 0.0142 0.5016 0.4806; neighbours 6 O at 1.98–2.13 Å
Mg ×1 at 0.4550 0.7413 0.1015; neighbours 5 O at 2.01–2.32 Å
Mg ×1 at 0.4550 0.2495 0.1015; neighbours 5 O at 2.01–2.32 Å
Mg ×1 at 0.5130 0.7527 0.4767; neighbours 6 O at 1.99–2.24 Å
Mg ×1 at 0.5130 0.2508 0.4772; neighbours 6 O at 2.00–2.25 Å
Mg ×1 at 0.4877 0.9983 0.2704; neighbours 6 O at 2.01–2.38 Å
Mg ×1 at 0.4926 0.4985 0.2919; neighbours 6 O at 2.00–2.34 Å
Mg ×1 at 0.5329 0.0049 0.6580; neighbours 5 O at 2.00–2.09 Å
Mg ×1 at 0.5368 0.5048 0.6657; neighbours 5 O at 2.01–2.11 Å
Mg ×1 at 0.9894 0.7442 0.2882; neighbours 6 O at 1.98–2.38 Å
Mg ×1 at 0.9894 0.2528 0.2884; neighbours 6 O at 1.98–2.38 Å
Mg ×1 at 0.0359 0.7543 0.6609; neighbours 5 O at 2.00–2.08 Å
Mg ×1 at 0.0357 0.2553 0.6619; neighbours 5 O at 2.00–2.08 Å
C ×1 at 0.8594 0.4947 0.0596; neighbours 3 O at 1.36–1.41 Å
O ×1 at 0.9898 0.9986 0.2923; neighbours 5 Mg at 2.02–2.09 Å
O ×1 at 0.9939 0.4988 0.3072; neighbours 5 Mg at 1.98–2.08 Å
O ×1 at 0.0365 0.0050 0.6772; neighbours 5 Mg at 2.01–2.37 Å, 1 Rb at 2.99 Å
O ×1 at 0.0370 0.5051 0.6675; neighbours 5 Mg at 2.00–2.13 Å
O ×1 at 0.4887 0.7473 0.2801; neighbours 6 Mg at 2.00–2.24 Å
O ×1 at 0.4886 0.2495 0.2801; neighbours 6 Mg at 2.00–2.25 Å
O ×1 at 0.5370 0.7562 0.6701; neighbours 5 Mg at 2.00–2.21 Å
O ×1 at 0.5367 0.2538 0.6693; neighbours 5 Mg at 2.00–2.19 Å
O ×1 at 0.4576 0.9951 0.0846; neighbours 3 Mg at 2.05–2.12 Å, 2 Rb at 2.68 Å
O ×1 at 0.5457 0.4952 0.0887; neighbours 1 C at 1.36 Å, 3 Mg at 2.01–2.34 Å
O ×1 at 0.5128 0.0016 0.4786; neighbours 6 Mg at 1.99–2.38 Å
O ×1 at 0.5142 0.5019 0.4808; neighbours 6 Mg at 2.01–2.16 Å
O ×1 at 0.9861 0.6544 0.0887; neighbours 1 C at 1.41 Å, 3 Mg at 2.06–2.38 Å, 1 Rb at 3.25 Å
O ×1 at 0.9860 0.3360 0.0886; neighbours 1 C at 1.41 Å, 3 Mg at 2.06–2.38 Å, 1 Rb at 3.25 Å
O ×1 at 0.0134 0.7541 0.4795; neighbours 6 Mg at 1.99–2.18 Å
O ×1 at 0.0133 0.2494 0.4796; neighbours 6 Mg at 1.99–2.18 Å
Volume 379.0 Å³ per formula unit, formation energy -1983 kcal/mol